# Co2G2I, G = La, Nd, Gd, Dy and Ho, space group P6_3/mmc (No. 194) (calculated, ±3 kJ/mol per atom)

compound,a (Å),c (Å),volume per formula unit (Å³),G–Co distance (Å),energy of formation (kJ/mol)
Co2La2I,4.072,17.720,127.2,3.02,-304
Co2Nd2I,4.014,17.167,119.7,2.94,-302
Co2Gd2I,3.976,16.839,115.3,2.89,-302
Co2Dy2I,3.959,16.601,112.7,2.85,-303
Co2Ho2I,3.952,16.513,111.7,2.84,-299